Relaxed crystal structure (computed, from a machine-learned potential, ±3 kJ/mol per atom)

Ba3MgMnNb2O9
Space group P1 (No. 1), 16 atoms in the conventional cell
Cell: a = 5.850 Å, b = 6.075 Å, c = 7.351 Å, α = 84.79 °, β = 88.67 °, γ = 61.78 °
Ba ×1 at 0.6667 0.6439 0.3391; neighbours 12 O at 2.84–3.55 Å
Ba ×1 at 0.3655 0.2330 0.6148; neighbours 9 O at 2.61–3.54 Å
Ba ×1 at 0.9384 0.1004 0.0172; neighbours 12 O at 2.67–3.48 Å
Mg ×1 at 0.1787 0.6622 0.8301; neighbours 4 O at 1.94–2.01 Å
Mn ×1 at 0.0209 0.9391 0.4682; neighbours 5 O at 2.08–2.21 Å
Nb ×1 at 0.6657 0.6897 0.8414; neighbours 6 O at 1.91–2.19 Å
Nb ×1 at 0.3282 0.3230 0.1704; neighbours 6 O at 1.97–2.16 Å
O ×1 at 0.1987 0.6061 0.3352; neighbours 1 Nb at 2.03 Å, 1 Mn at 2.11 Å, 4 Ba at 2.73–3.37 Å
O ×1 at 0.6615 0.1337 0.3187; neighbours 1 Nb at 2.02 Å, 1 Mn at 2.13 Å, 4 Ba at 2.68–3.13 Å
O ×1 at 0.1560 0.1589 0.3177; neighbours 1 Nb at 1.97 Å, 1 Mn at 2.08 Å, 4 Ba at 2.70–3.14 Å
O ×1 at 0.3445 0.8117 0.6674; neighbours 1 Mg at 1.94 Å, 1 Nb at 2.08 Å, 1 Mn at 2.21 Å, 4 Ba at 2.61–3.52 Å
O ×1 at 0.8460 0.4129 0.6969; neighbours 1 Nb at 1.91 Å, 4 Ba at 2.77–3.54 Å
O ×1 at 0.8473 0.8760 0.7062; neighbours 1 Mg at 1.94 Å, 1 Nb at 2.07 Å, 1 Mn at 2.10 Å, 3 Ba at 2.67–3.55 Å
O ×1 at 0.4823 0.5163 0.0015; neighbours 1 Mg at 1.98 Å, 2 Nb at 2.10 Å, 3 Ba at 2.67–3.48 Å
O ×1 at 0.4719 0.0201 0.9955; neighbours 2 Nb at 2.16–2.19 Å, 4 Ba at 2.93–3.09 Å
O ×1 at 0.9944 0.5393 0.0130; neighbours 1 Mg at 2.01 Å, 2 Nb at 2.07–2.09 Å, 3 Ba at 2.83–3.27 Å
Volume 229.2 Å³ per formula unit, formation energy -4188 kJ/mol